# Crystal structures (calculated, ±0.04 eV per atom)

### MgTi6N4O6
Space group Cm (No. 8), 34 atoms in the conventional cell
Cell: a = 9.834 Å, b = 3.845 Å, c = 9.857 Å, β = 92.63 °
Mg ×2 at 0.4989 0.0000 0.2645
Ti ×2 at 0.2022 0.0000 0.2465
Ti ×2 at 0.1534 0.0000 0.9474
Ti ×2 at 0.1292 0.0000 0.5525
Ti ×2 at 0.2940 0.5000 0.7477
Ti ×2 at 0.3625 0.5000 0.0365
Ti ×2 at 0.3541 0.5000 0.4520
N ×2 at 0.3342 0.0000 0.0971
N ×2 at 0.0331 0.0000 0.3717
N ×2 at 0.1862 0.5000 0.5691
N ×2 at 0.1916 0.5000 0.9168
O ×2 at 0.3259 0.0000 0.4179
O ×2 at 0.2504 0.0000 0.7453
O ×2 at 0.0529 0.0000 0.1160
O ×2 at 0.2164 0.5000 0.2655
O ×2 at 0.4555 0.5000 0.8767
O ×2 at 0.4525 0.5000 0.6204
Volume 186.1 Å³ per formula unit, formation energy -40.09 eV per formula unit

---

### UTe2
Space group Immm (No. 71), 12 atoms in the conventional cell
Cell: a = 4.178 Å, b = 6.110 Å, c = 14.072 Å
U ×4 at 0.5000 0.5000 0.6363
Te ×4 at 0.5000 0.7502 0.0000
Te ×4 at 0.5000 0.0000 0.7024
Volume 89.8 Å³ per formula unit, formation energy -3.22 eV per formula unit

---

### ZnS
Space group R3m (No. 160), 30 atoms in the conventional cell
Cell: a = 3.815 Å, c = 46.788 Å
Zn ×3 at 0.3333 0.6667 0.9334
Zn ×3 at 0.0000 0.0000 0.8667
Zn ×3 at 0.6667 0.3333 0.8000
Zn ×3 at 0.0000 0.0000 0.7333
Zn ×3 at 0.3333 0.6667 0.6667
S ×3 at 0.3333 0.6667 0.9834
S ×3 at 0.0000 0.0000 0.9166
S ×3 at 0.6667 0.3333 0.8500
S ×3 at 0.0000 0.0000 0.7833
S ×3 at 0.3333 0.6667 0.7167
Volume 39.3 Å³ per formula unit, formation energy -2.09 eV per formula unit
Same arrangement of atoms: SiC

---

### LiMnPO4
Space group P-1 (No. 2), 28 atoms in the conventional cell
Cell: a = 5.170 Å, b = 7.756 Å, c = 8.881 Å, α = 87.20 °, β = 87.23 °, γ = 76.98 °
Li ×2 at 0.8669 0.0296 0.3530
Li ×2 at 0.8269 0.5641 0.2325
Mn ×2 at 0.6860 0.3170 0.5636
Mn ×2 at 0.7607 0.8148 0.9115
P ×2 at 0.7581 0.7202 0.5818
P ×2 at 0.7593 0.2092 0.8848
O ×2 at 0.9391 0.8288 0.4970
O ×2 at 0.9965 0.7136 0.0903
O ×2 at 0.8825 0.6491 0.7317
O ×2 at 0.7359 0.5670 0.4791
O ×2 at 0.8530 0.0359 0.7984
O ×2 at 0.5627 0.3401 0.7855
O ×2 at 0.6278 0.1663 0.0348
O ×2 at 0.4732 0.8265 0.6016
Volume 86.6 Å³ per formula unit, formation energy -17.62 eV per formula unit